Crystal structures (computed, from a machine-learned potential, ±5 kJ/mol per atom)

Nd2Co7B3
Space group P6/mmm (No. 191), 24 atoms in the conventional cell
Cell: a = 5.121 Å, c = 12.647 Å
Nd ×2 at 0.0000 0.0000 0.2606; neighbours 12 Co at 2.88–3.01 Å, 6 B at 2.96 Å, 2 Nd at 3.03–3.30 Å
Nd ×1 at 0.0000 0.0000 0.5000; neighbours 12 Co at 2.94 Å, 6 B at 2.96 Å, 2 Nd at 3.03 Å
Nd ×1 at 0.0000 0.0000 0.0000; neighbours 18 Co at 2.96–3.24 Å, 2 Nd at 3.30 Å
Co ×6 at 0.5000 0.0000 0.1567; neighbours 2 B at 2.05 Å, 7 Co at 2.47–2.89 Å, 4 Nd at 2.88–3.24 Å
Co ×6 at 0.5000 0.0000 0.3852; neighbours 4 B at 2.07 Å, 6 Co at 2.56–2.90 Å, 4 Nd at 2.94–3.01 Å
Co ×2 at 0.3333 0.6667 0.0000; neighbours 9 Co at 2.47–2.96 Å, 3 Nd at 2.96 Å
B ×4 at 0.6667 0.3333 0.2692; neighbours 6 Co at 2.05–2.08 Å, 3 Nd at 2.96 Å
B ×2 at 0.3333 0.6667 0.5000; neighbours 6 Co at 2.07 Å, 3 Nd at 2.96 Å
Volume 143.6 Å³ per formula unit, formation energy -362 kJ/mol
Same arrangement of atoms: Dy2Co7B3, Tm2Co7B3, Tb2Co7B3, Er2Co7B3

---

Nd5Co19B6
Space group P6/mmm (No. 191), 30 atoms in the conventional cell
Cell: a = 5.106 Å, c = 16.517 Å
Nd ×2 at 0.0000 0.0000 0.7045; neighbours 18 Co at 2.95–3.24 Å, 2 Nd at 3.34–3.38 Å
Nd ×2 at 0.0000 0.0000 0.0934; neighbours 12 Co at 2.88–2.98 Å, 6 B at 2.95 Å, 2 Nd at 3.09–3.34 Å
Nd ×1 at 0.0000 0.0000 0.5000; neighbours 12 Co at 2.93 Å, 6 B at 2.95 Å, 2 Nd at 3.38 Å
Co ×6 at 0.5000 0.0000 0.5866; neighbours 2 B at 2.05 Å, 7 Co at 2.46–2.86 Å, 4 Nd at 2.93–3.21 Å
Co ×4 at 0.6667 0.3333 0.7058; neighbours 9 Co at 2.46–2.95 Å, 3 Nd at 2.95 Å
Co ×6 at 0.5000 0.0000 0.1743; neighbours 2 B at 2.05 Å, 7 Co at 2.47–2.88 Å, 4 Nd at 2.88–3.24 Å
Co ×3 at 0.0000 0.5000 0.0000; neighbours 4 B at 2.07 Å, 6 Co at 2.55–2.88 Å, 4 Nd at 2.98 Å
B ×4 at 0.6667 0.3333 0.9118; neighbours 6 Co at 2.05–2.07 Å, 3 Nd at 2.95 Å
B ×2 at 0.3333 0.6667 0.5000; neighbours 6 Co at 2.05 Å, 3 Nd at 2.95 Å
Volume 373.0 Å³ per formula unit, formation energy -755 kJ/mol
Same arrangement of atoms: Lu5Ni19B6, Pr5Co19B6

---

Nd2Co5B2
Space group P6_3/mmc (No. 194), 36 atoms in the conventional cell
Cell: a = 5.147 Å, c = 20.037 Å
Nd ×4 at 0.3333 0.6667 0.4785; neighbours 12 Co at 2.99–3.09 Å, 7 Nd at 3.07–4.92 Å
Nd ×4 at 0.3333 0.6667 0.3255; neighbours 12 Co at 2.91–2.99 Å, 6 B at 2.97 Å, 5 Nd at 3.03–4.92 Å
Co ×2 at 0.0000 0.0000 0.5000; neighbours 6 Co at 2.59 Å, 6 Nd at 3.00 Å
Co ×6 at 0.8324 0.1676 0.2500; neighbours 4 B at 2.08–2.11 Å, 6 Co at 2.56–2.86 Å, 4 Nd at 2.99 Å
Co ×12 at 0.8377 0.1623 0.3929; neighbours 2 B at 2.03–2.04 Å, 6 Co at 2.51–2.86 Å, 5 Nd at 2.91–3.09 Å
B ×4 at 0.0000 0.0000 0.3221; neighbours 6 Co at 2.03–2.08 Å, 3 Nd at 2.97 Å
B ×4 at 0.3333 0.6667 0.6751; neighbours 6 Co at 2.04–2.11 Å, 3 Nd at 2.97 Å
Volume 114.9 Å³ per formula unit, formation energy -269 kJ/mol
Same arrangement of atoms: Sm2Co5B2, Pr2Co5B2

---

NdCo4B4
Space group P4_2/n (No. 86), 18 atoms in the conventional cell, origin choice 2
Cell: a = 7.027 Å, c = 3.799 Å
Nd ×2 at 0.2500 0.2500 0.2500; neighbours 12 B at 2.79–3.31 Å, 12 Co at 2.90–3.52 Å, 2 Nd at 3.80 Å
Co ×8 at 0.1334 0.6096 0.6418; neighbours 5 B at 1.99–2.43 Å, 6 Co at 2.57–2.65 Å, 3 Nd at 2.90–3.52 Å
B ×8 at 0.5475 0.0872 0.8553; neighbours 1 B at 1.78 Å, 5 Co at 1.99–2.43 Å, 3 Nd at 2.79–3.31 Å
Volume 93.8 Å³ per formula unit, formation energy -383 kJ/mol
Same arrangement of atoms: ThOs4B4, NdOs4B4, CeFe4B4, NdFe4B4

---

Nd3Co13B2
Space group P6/mmm (No. 191), 18 atoms in the conventional cell
Cell: a = 5.069 Å, c = 10.713 Å
Nd ×2 at 0.0000 0.0000 0.6785; neighbours 18 Co at 2.93–3.23 Å, 2 Nd at 3.44–3.82 Å
Nd ×1 at 0.0000 0.0000 0.0000; neighbours 12 Co at 2.91 Å, 6 B at 2.93 Å, 2 Nd at 3.44 Å
Co ×6 at 0.5000 0.5000 0.8658; neighbours 2 B at 2.05 Å, 7 Co at 2.46–2.87 Å, 4 Nd at 2.91–3.23 Å
Co ×3 at 0.0000 0.5000 0.5000; neighbours 8 Co at 2.43–2.53 Å, 4 Nd at 3.18 Å
Co ×4 at 0.6667 0.3333 0.3184; neighbours 9 Co at 2.43–2.93 Å, 3 Nd at 2.93 Å
B ×2 at 0.3333 0.6667 0.0000; neighbours 6 Co at 2.05 Å, 3 Nd at 2.93 Å
Volume 238.4 Å³ per formula unit, formation energy -295 kJ/mol
Same arrangement of atoms: Tb3Ni13B2, Pr3Co13B2, Tm3Ni13B2, Sm3Ni13B2

---

CoNdB5O10
Space group P2_1/c (No. 14), 68 atoms in the conventional cell
Cell: a = 8.644 Å, b = 7.587 Å, c = 12.434 Å, β = 130.96 °
Nd ×4 at 0.5533 0.3154 0.7357; neighbours 10 O at 2.32–2.88 Å
Co ×4 at 0.0270 0.0908 0.6273; neighbours 6 O at 2.06–2.26 Å
B ×4 at 0.8515 0.5793 0.2639; neighbours 4 O at 1.45–1.48 Å
B ×4 at 0.9846 0.1862 0.9142; neighbours 3 O at 1.36 Å
B ×4 at 0.6557 0.9046 0.5025; neighbours 3 O at 1.34–1.39 Å
B ×4 at 0.4081 0.3271 0.3916; neighbours 4 O at 1.45–1.48 Å
B ×4 at 0.2289 0.5336 0.4477; neighbours 4 O at 1.44–1.50 Å
O ×4 at 0.2898 0.2172 0.2615; neighbours 2 B at 1.48 Å, 1 Co at 2.26 Å, 1 Nd at 2.51 Å
O ×4 at 0.0682 0.6520 0.0694; neighbours 1 B at 1.37 Å, 2 Co at 2.06–2.09 Å, 1 Nd at 2.50 Å
O ×4 at 0.3832 0.4560 0.1165; neighbours 1 B at 1.34 Å, 2 Nd at 2.32–2.40 Å
O ×4 at 0.8185 0.5343 0.1342; neighbours 2 B at 1.36–1.48 Å, 1 Co at 2.09 Å
O ×4 at 0.8210 0.4160 0.3101; neighbours 2 B at 1.37–1.46 Å, 1 Nd at 2.55 Å
O ×4 at 0.0558 0.6516 0.3702; neighbours 2 B at 1.44 Å, 1 Co at 2.09 Å
O ×4 at 0.2723 0.4775 0.3554; neighbours 2 B at 1.48 Å, 1 Co at 2.22 Å, 1 Nd at 2.88 Å
O ×4 at 0.5878 0.3921 0.4143; neighbours 2 B at 1.47–1.49 Å, 2 Nd at 2.58–2.63 Å
O ×4 at 0.1802 0.1272 0.9911; neighbours 2 B at 1.36–1.50 Å, 1 Nd at 2.64 Å
O ×4 at 0.4725 0.2225 0.5127; neighbours 2 B at 1.39–1.45 Å, 1 Nd at 2.48 Å
Volume 153.9 Å³ per formula unit, formation energy -4593 kJ/mol

---

PrNdCo14B
Space group P4_2/mnm (No. 136), 68 atoms in the conventional cell
Cell: a = 8.596 Å, c = 11.756 Å
Pr ×4 at 0.7245 0.2755 0.5000; neighbours 16 Co at 2.95–3.24 Å, 2 B at 3.11 Å, 2 Nd at 3.78 Å
Nd ×4 at 0.1435 0.1435 0.5000; neighbours 1 B at 2.85 Å, 16 Co at 2.95–3.30 Å, 1 Nd at 3.49 Å, 2 Pr at 3.78 Å
Co ×8 at 0.9006 0.0994 0.2934; neighbours 9 Co at 2.33–2.70 Å, 2 Nd at 3.23 Å, 1 Pr at 3.24 Å
Co ×8 at 0.6817 0.3183 0.2533; neighbours 12 Co at 2.57–2.71 Å, 1 Pr at 2.95 Å, 1 Nd at 3.01 Å
Co ×4 at 0.5000 0.0000 0.5000; neighbours 8 Co at 2.44–2.49 Å, 2 Pr at 3.05 Å, 2 Nd at 3.30 Å
Co ×16 at 0.6401 0.0370 0.3213; neighbours 10 Co at 2.33–2.58 Å, 1 Pr at 3.02 Å, 1 Nd at 3.21 Å
Co ×16 at 0.4303 0.2230 0.3743; neighbours 1 B at 2.04 Å, 10 Co at 2.40–2.95 Å, 1 Nd at 2.95 Å, 1 Pr at 2.96 Å
Co ×4 at 0.0000 0.0000 0.1164; neighbours 2 B at 2.02 Å, 9 Co at 2.41–2.74 Å, 2 Pr at 3.05 Å
B ×4 at 0.3778 0.3778 0.5000; neighbours 6 Co at 2.02–2.04 Å, 1 Nd at 2.85 Å, 2 Pr at 3.11 Å
Volume 217.2 Å³ per formula unit, formation energy -193 kJ/mol
Same arrangement of atoms: ErThFe14B, NdDyFe14B, TbNdCo14B, DyErFe14B

---

TbNdCo14B
Space group P4_2/mnm (No. 136), 68 atoms in the conventional cell
Cell: a = 8.569 Å, c = 11.683 Å
Tb ×4 at 0.7220 0.2780 0.5000; neighbours 16 Co at 2.90–3.22 Å, 2 B at 3.07 Å, 2 Nd at 3.79 Å
Nd ×4 at 0.1425 0.1425 0.5000; neighbours 1 B at 2.86 Å, 16 Co at 2.96–3.30 Å, 1 Nd at 3.45 Å, 2 Tb at 3.79 Å
Co ×8 at 0.9000 0.1000 0.2950; neighbours 9 Co at 2.31–2.68 Å, 2 Nd at 3.19 Å, 1 Tb at 3.22 Å
Co ×8 at 0.6818 0.3182 0.2552; neighbours 12 Co at 2.55–2.68 Å, 1 Tb at 2.90 Å, 1 Nd at 3.02 Å
Co ×4 at 0.5000 0.0000 0.5000; neighbours 8 Co at 2.42–2.48 Å, 2 Tb at 3.05 Å, 2 Nd at 3.30 Å
Co ×16 at 0.6403 0.0381 0.3222; neighbours 10 Co at 2.31–2.59 Å, 1 Tb at 3.00 Å, 1 Nd at 3.19 Å
Co ×16 at 0.4318 0.2232 0.3747; neighbours 1 B at 2.03 Å, 10 Co at 2.40–2.93 Å, 1 Tb at 2.92 Å, 1 Nd at 2.96 Å
Co ×4 at 0.0000 0.0000 0.1170; neighbours 2 B at 2.01 Å, 9 Co at 2.41–2.73 Å, 2 Tb at 3.02 Å
B ×4 at 0.3781 0.3781 0.5000; neighbours 6 Co at 2.01–2.03 Å, 1 Nd at 2.86 Å, 2 Tb at 3.07 Å
Volume 214.5 Å³ per formula unit, formation energy -223 kJ/mol
Same arrangement of atoms: DyTmFe14B, NdYCo14B, YThFe14B, ErThFe14B